## Bond lengths by coordination number (computed, machine-learned potential)

- Sn–Te: neighbours 4, average length, median 2.77 Å, average length, middle 80% 2.74–2.79 Å, crystals 16, example Cu5Sn2Te7
- Sn–Te: neighbours 6, average length, median 3.14 Å, average length, middle 80% 3.10–3.23 Å, crystals 26, example CdSnTe2

* * *

## Coordination of Sn by Te alone, 65 crystal sites

neighbours: 6, 4, 3, 5, other
share: 57%, 25%, 11%, 6%, 2%

* * *

## Lowest-energy products of mixtures of solids, 0 K

SnTe + Ag2Te: no products of lower energy found
IrCl3 + BaCl2: no products of lower energy found
3 PbCl4 + 4 Y ⟶ 3 Pb + 4 YCl3   -31.44 ± 0.4 eV

* * *

3 SnTe + 2 Dy → 3 Sn + Dy2Te3   -627 ± 30 kJ/mol
HgCl2 + NaCl: no products of lower energy found
TlBr + In: no products of lower energy found
2 H2Se + Sn → 2 H2 + SnSe2   -127 ± 40 kJ/mol
15 Rh2S3 + 18 Np → 13 Rh + 6 Np3S5 + Rh17S15   -6544 ± 300 kJ/mol
OsBr4 + Hf → Os + HfBr4   -649 ± 11 kJ/mol